Relaxed crystal structures (calculated, ±1.2 kcal/mol per atom)

### BaCaCrSnO6
Space group I-4m2 (No. 119), 20 atoms in the conventional cell
Cell: a = 5.546 Å, c = 7.969 Å
Ba ×2 at 0.0000 0.0000 0.5000
Ca ×2 at 0.5000 0.5000 0.5000
Cr ×2 at 0.5000 0.0000 0.7500
Sn ×2 at 0.0000 0.5000 0.7500
O ×8 at 0.7404 0.7596 0.7500
O ×4 at 0.0000 0.5000 0.4965
Volume 122.6 Å³ per formula unit, formation energy -578 kcal/mol
Same arrangement of atoms: NaSrSnWO6, SrEuInWO6

### SbNCl8O
Space group P2_1/c (No. 14), 88 atoms in the conventional cell
Cell: a = 9.957 Å, b = 11.934 Å, c = 20.834 Å, β = 104.19 °
Sb ×4 at 0.4133 0.1732 0.1287
Sb ×4 at 0.8969 0.6118 0.1483
N ×4 at 0.3749 0.6189 0.1259
N ×4 at 0.8558 0.1908 0.1274
Cl ×4 at 0.3734 0.0459 0.2062
Cl ×4 at 0.5871 0.2507 0.2143
Cl ×4 at 0.2454 0.3033 0.1260
Cl ×4 at 0.5349 0.2449 0.0562
Cl ×4 at 0.2971 0.0554 0.0453
Cl ×4 at 0.6422 0.9726 0.1270
Cl ×4 at 0.0735 0.5469 0.2364
Cl ×4 at 0.7936 0.7257 0.0611
Cl ×4 at 0.0160 0.5250 0.0792
Cl ×4 at 0.8428 0.7417 0.2213
Cl ×4 at 0.7266 0.4837 0.1469
Cl ×4 at 0.1338 0.8042 0.1583
Cl ×4 at 0.5202 0.8397 0.1236
Cl ×4 at 0.3594 0.5513 0.0372
Cl ×4 at 0.0336 0.9383 0.1125
Cl ×4 at 0.9067 0.1483 0.0419
O ×4 at 0.3504 0.5587 0.1634
O ×4 at 0.9090 0.2691 0.1506
Volume 300.0 Å³ per formula unit, formation energy -110 kcal/mol

### LiNi4P3O12
Space group P2_1 (No. 4), 40 atoms in the conventional cell
Cell: a = 6.370 Å, b = 9.708 Å, c = 7.973 Å, β = 112.84 °
Li ×2 at 0.5902 0.7428 0.4059
Ni ×2 at 0.8637 0.5597 0.2462
Ni ×2 at 0.9540 0.7504 0.8999
Ni ×2 at 0.4464 0.7497 0.8930
Ni ×2 at 0.8581 0.9401 0.2369
P ×2 at 0.3069 0.5388 0.1263
P ×2 at 0.0295 0.7963 0.5449
P ×2 at 0.3080 0.9630 0.1272
O ×2 at 0.5478 0.5840 0.2364
O ×2 at 0.1516 0.5787 0.2168
O ×2 at 0.2229 0.6133 0.9335
O ×2 at 0.7090 0.6193 0.9234
O ×2 at 0.8690 0.7511 0.6386
O ×2 at 0.2698 0.7414 0.6343
O ×2 at 0.9086 0.7482 0.3455
O ×2 at 0.7106 0.8824 0.9289
O ×2 at 0.2251 0.8884 0.9343
O ×2 at 0.5487 0.9174 0.2386
O ×2 at 0.1510 0.9225 0.2162
O ×2 at 0.0215 0.9548 0.5218
Volume 227.2 Å³ per formula unit, formation energy -956 kcal/mol

### Lu10Ni28As19
Space group P-6 (No. 174), 57 atoms in the conventional cell
Cell: a = 15.887 Å, c = 3.796 Å
Lu ×3 at 0.3650 0.9666 0.0000
Lu ×3 at 0.8645 0.0126 0.5000
Lu ×1 at 0.6667 0.3333 0.5000
Lu ×3 at 0.4846 0.7993 0.0000
Ni ×3 at 0.7607 0.7732 0.5000
Ni ×3 at 0.4962 0.2003 0.0000
Ni ×3 at 0.6460 0.9467 0.5000
Ni ×3 at 0.7089 0.8708 0.0000
Ni ×3 at 0.3453 0.8144 0.5000
Ni ×3 at 0.5358 0.1082 0.5000
Ni ×3 at 0.8206 0.6985 0.0000
Ni ×3 at 0.5855 0.0205 0.0000
Ni ×1 at 0.0000 0.0000 0.0000
Ni ×3 at 0.7225 0.1388 0.5000
As ×1 at 0.3333 0.6667 0.5000
As ×3 at 0.7375 0.0316 0.0000
As ×3 at 0.8520 0.8623 0.0000
As ×3 at 0.6360 0.1836 0.0000
As ×3 at 0.3913 0.1167 0.5000
As ×3 at 0.4939 0.9427 0.5000
As ×3 at 0.6183 0.7856 0.5000
Volume 829.8 Å³ per formula unit, formation energy -1071 kcal/mol

### Eu2Ga2GeS7
Space group P-42_1m (No. 113), 24 atoms in the conventional cell
Cell: a = 9.603 Å, c = 6.281 Å
Eu ×4 at 0.8481 0.6519 0.0136
Ga ×4 at 0.3526 0.1474 0.4784
Ge ×2 at 0.5000 0.5000 0.5000
S ×4 at 0.3533 0.1467 0.8250
S ×2 at 0.0000 0.5000 0.6873
S ×8 at 0.3414 0.5814 0.7212
Volume 289.6 Å³ per formula unit, formation energy -373 kcal/mol
Same arrangement of atoms: Ca2Al2SiO7, Be2Dy2GeO7, Be2Ho2GeO7, Be2Eu2SiO7

### LiCdBO3
Space group P-6 (No. 174), 18 atoms in the conventional cell
Cell: a = 8.266 Å, c = 3.243 Å
Li ×3 at 0.6263 0.6762 0.0000
Cd ×3 at 0.9633 0.6601 0.5000
B ×1 at 0.3333 0.6667 0.5000
B ×1 at 0.0000 0.0000 0.0000
B ×1 at 0.6667 0.3333 0.0000
O ×3 at 0.5234 0.7312 0.5000
O ×3 at 0.5807 0.1410 0.0000
O ×3 at 0.9122 0.1044 0.0000
Volume 64.0 Å³ per formula unit, formation energy -310 kcal/mol
Same arrangement of atoms: LiNiBO3, LiCuBO3